## Relaxed crystal structures (calculated, from a machine-learned potential, ±0.03 eV per atom)

Li4Ni3Fe2P6TeO24
Space group P1 (No. 1), 40 atoms in the conventional cell
Cell: a = 8.271 Å, b = 8.484 Å, c = 8.533 Å, α = 61.86 °, β = 61.76 °, γ = 63.74 °
Li ×1 at 0.7191 0.1415 0.3693
Li ×1 at 0.2784 0.8241 0.6068
Li ×1 at 0.5937 0.3049 0.8477
Li ×1 at 0.9919 0.5696 0.3192
Fe ×1 at 0.0054 0.0000 0.9960
Fe ×1 at 0.5113 0.5027 0.4809
Ni ×1 at 0.1335 0.1359 0.1538
Ni ×1 at 0.3576 0.3643 0.3412
Ni ×1 at 0.6434 0.6549 0.6597
Te ×1 at 0.8354 0.8482 0.8450
P ×1 at 0.0723 0.7411 0.4486
P ×1 at 0.4504 0.0781 0.7511
P ×1 at 0.2314 0.5530 0.9634
P ×1 at 0.5423 0.9554 0.2585
P ×1 at 0.9296 0.2461 0.5363
P ×1 at 0.7541 0.4258 0.0393
O ×1 at 0.1007 0.3158 0.4525
O ×1 at 0.2605 0.5607 0.1211
O ×1 at 0.0550 0.8993 0.2649
O ×1 at 0.5385 0.1179 0.2909
O ×1 at 0.0574 0.8105 0.5967
O ×1 at 0.2674 0.5960 0.4237
O ×1 at 0.2487 0.0652 0.8860
O ×1 at 0.4497 0.2442 0.5661
O ×1 at 0.1788 0.3846 0.0161
O ×1 at 0.6043 0.4389 0.2303
O ×1 at 0.0683 0.7532 0.9190
O ×1 at 0.3734 0.9874 0.2147
O ×1 at 0.5507 0.1127 0.8379
O ×1 at 0.8955 0.2306 0.0786
O ×1 at 0.3923 0.5809 0.7700
O ×1 at 0.8570 0.5741 0.9605
O ×1 at 0.5470 0.7749 0.4344
O ×1 at 0.7461 0.9096 0.1017
O ×1 at 0.7418 0.4090 0.5672
O ×1 at 0.9233 0.1701 0.4116
O ×1 at 0.5739 0.8968 0.7035
O ×1 at 0.9322 0.0928 0.7360
O ×1 at 0.6726 0.4521 0.9008
O ×1 at 0.9148 0.6541 0.5220
Volume 446.2 Å³ per formula unit, formation energy -85.24 eV per formula unit

Li4Ni3Fe3Sb2O16
Space group P1 (No. 1), 28 atoms in the conventional cell
Cell: a = 5.771 Å, b = 5.819 Å, c = 9.515 Å, α = 90.00 °, β = 89.69 °, γ = 60.55 °
Li ×1 at 0.6555 0.6794 0.0984
Li ×1 at 0.0093 0.0036 0.0112
Li ×1 at 0.0071 0.9887 0.5094
Li ×1 at 0.3225 0.3308 0.5949
Fe ×1 at 0.8239 0.8343 0.7863
Fe ×1 at 0.8302 0.3394 0.7861
Fe ×1 at 0.6600 0.1659 0.2863
Ni ×1 at 0.3397 0.8248 0.7868
Ni ×1 at 0.1735 0.6621 0.2864
Ni ×1 at 0.1630 0.1763 0.2864
Sb ×1 at 0.6629 0.6595 0.5117
Sb ×1 at 0.3284 0.3453 0.0151
O ×1 at 0.8156 0.8438 0.4085
O ×1 at 0.9607 0.5234 0.6519
O ×1 at 0.6509 0.6729 0.8915
O ×1 at 0.0153 0.9924 0.6971
O ×1 at 0.0167 0.9903 0.1990
O ×1 at 0.8435 0.3234 0.4032
O ×1 at 0.5019 0.9595 0.6570
O ×1 at 0.5230 0.4984 0.6498
O ×1 at 0.6637 0.1657 0.9068
O ×1 at 0.3287 0.8205 0.4051
O ×1 at 0.4990 0.4735 0.1518
O ×1 at 0.4596 0.0450 0.1581
O ×1 at 0.3122 0.3471 0.3850
O ×1 at 0.1679 0.6776 0.9039
O ×1 at 0.0279 0.5118 0.1562
O ×1 at 0.1558 0.1854 0.9082
Volume 278.3 Å³ per formula unit, formation energy -47.26 eV per formula unit

Li4Ni2Fe3Sb3O16
Space group Cm (No. 8), 56 atoms in the conventional cell
Cell: a = 10.434 Å, b = 5.988 Å, c = 9.602 Å, β = 91.25 °
Li ×2 at 0.8342 0.5000 0.1293
Li ×2 at 0.5225 0.5000 0.0112
Li ×2 at 0.5063 0.5000 0.4939
Li ×2 at 0.6736 0.0000 0.5986
Fe ×2 at 0.6708 0.5000 0.7810
Fe ×4 at 0.5798 0.7542 0.2856
Ni ×2 at 0.8254 0.5000 0.4938
Ni ×2 at 0.6548 0.0000 0.0232
Sb ×4 at 0.9176 0.2526 0.7852
Sb ×2 at 0.8258 0.0000 0.2847
O ×4 at 0.9135 0.2357 0.3990
O ×2 at 0.9863 0.5000 0.6680
O ×2 at 0.8405 0.5000 0.8985
O ×2 at 0.9970 0.0000 0.6791
O ×2 at 0.9898 0.0000 0.1867
O ×4 at 0.7630 0.2715 0.6691
O ×2 at 0.8491 0.0000 0.8967
O ×2 at 0.6569 0.5000 0.3956
O ×4 at 0.7391 0.7775 0.1618
O ×2 at 0.6687 0.0000 0.3986
O ×4 at 0.5784 0.7386 0.8932
O ×2 at 0.5150 0.0000 0.1657
Volume 299.9 Å³ per formula unit, formation energy -48.56 eV per formula unit

Li4Ni3Fe2Sb3O16
Space group P1 (No. 1), 28 atoms in the conventional cell
Cell: a = 5.940 Å, b = 5.972 Å, c = 9.509 Å, α = 91.30 °, β = 90.48 °, γ = 119.71 °
Li ×1 at 0.6608 0.3339 0.8823
Li ×1 at 0.9647 0.9303 0.9828
Li ×1 at 0.9965 0.9861 0.5038
Li ×1 at 0.3254 0.6545 0.4027
Fe ×1 at 0.6868 0.3588 0.5073
Fe ×1 at 0.3476 0.7053 0.9747
Ni ×1 at 0.8269 0.6559 0.2164
Ni ×1 at 0.1719 0.8361 0.7126
Ni ×1 at 0.6678 0.8430 0.7134
Sb ×1 at 0.3341 0.1650 0.2156
Sb ×1 at 0.8292 0.1647 0.2142
Sb ×1 at 0.1781 0.3482 0.7161
O ×1 at 0.3385 0.1895 0.5949
O ×1 at 0.5131 0.0230 0.3338
O ×1 at 0.6545 0.3149 0.1008
O ×1 at 0.0016 0.0032 0.3177
O ×1 at 0.0236 0.0123 0.8061
O ×1 at 0.8520 0.1784 0.5974
O ×1 at 0.5077 0.4686 0.3395
O ×1 at 0.9611 0.4660 0.3388
O ×1 at 0.1512 0.3057 0.1018
O ×1 at 0.8583 0.6823 0.5998
O ×1 at 0.0335 0.5092 0.8463
O ×1 at 0.4846 0.5261 0.8451
O ×1 at 0.3207 0.6691 0.6091
O ×1 at 0.1672 0.8431 0.1012
O ×1 at 0.4639 0.9699 0.8357
O ×1 at 0.6735 0.8464 0.0976
Volume 292.8 Å³ per formula unit, formation energy -48.03 eV per formula unit

Li4Ni3Fe3Sn2O16
Space group P1 (No. 1), 28 atoms in the conventional cell
Cell: a = 5.781 Å, b = 5.829 Å, c = 9.521 Å, α = 88.53 °, β = 89.14 °, γ = 60.28 °
Li ×1 at 0.6666 0.6859 0.8948
Li ×1 at 0.9909 0.9927 0.9931
Li ×1 at 0.9964 0.9856 0.4955
Li ×1 at 0.3430 0.3396 0.3977
Fe ×1 at 0.3368 0.8301 0.2140
Fe ×1 at 0.8283 0.3375 0.2131
Fe ×1 at 0.1743 0.1621 0.7135
Ni ×1 at 0.8290 0.8294 0.2155
Ni ×1 at 0.1681 0.6599 0.7155
Ni ×1 at 0.6628 0.1708 0.7144
Sn ×1 at 0.6720 0.6565 0.4930
Sn ×1 at 0.3283 0.3379 0.9898
O ×1 at 0.3212 0.8326 0.6013
O ×1 at 0.5197 0.5178 0.3432
O ×1 at 0.6736 0.6780 0.1060
O ×1 at 0.9898 0.9888 0.3095
O ×1 at 0.9926 0.9841 0.8066
O ×1 at 0.8425 0.3068 0.5981
O ×1 at 0.5313 0.9665 0.3379
O ×1 at 0.9719 0.5272 0.3338
O ×1 at 0.1552 0.1601 0.0922
O ×1 at 0.8544 0.8171 0.6025
O ×1 at 0.0303 0.4951 0.8330
O ×1 at 0.4920 0.0432 0.8375
O ×1 at 0.3416 0.3486 0.6131
O ×1 at 0.1484 0.6796 0.1029
O ×1 at 0.4639 0.5117 0.8384
O ×1 at 0.6748 0.1551 0.1021
Volume 278.5 Å³ per formula unit, formation energy -46.38 eV per formula unit

Li4Ni3Fe2Sn3O16
Space group P1 (No. 1), 28 atoms in the conventional cell
Cell: a = 5.891 Å, b = 5.922 Å, c = 9.438 Å, α = 88.70 °, β = 89.19 °, γ = 60.61 °
Li ×1 at 0.3317 0.3177 0.1152
Li ×1 at 0.0316 0.0287 0.0087
Li ×1 at 0.0133 0.0195 0.4985
Li ×1 at 0.6596 0.6582 0.6038
Fe ×1 at 0.3232 0.3397 0.5013
Fe ×1 at 0.6618 0.6537 0.0088
Ni ×1 at 0.1672 0.1687 0.7803
Ni ×1 at 0.3383 0.8268 0.2851
Ni ×1 at 0.8309 0.3416 0.2855
Sn ×1 at 0.1673 0.6584 0.7893
Sn ×1 at 0.6595 0.1645 0.7880
Sn ×1 at 0.8271 0.8364 0.2849
O ×1 at 0.1663 0.6867 0.4009
O ×1 at 0.4792 0.4804 0.6545
O ×1 at 0.3336 0.3287 0.9075
O ×1 at 0.9951 0.9946 0.6812
O ×1 at 0.0076 0.0215 0.1933
O ×1 at 0.6774 0.1721 0.4005
O ×1 at 0.0319 0.4706 0.6616
O ×1 at 0.4630 0.0365 0.6597
O ×1 at 0.8406 0.8368 0.9170
O ×1 at 0.1508 0.1914 0.3951
O ×1 at 0.5034 0.9536 0.1618
O ×1 at 0.9610 0.5069 0.1635
O ×1 at 0.6584 0.6480 0.3893
O ×1 at 0.3313 0.8409 0.8983
O ×1 at 0.5390 0.4921 0.1634
O ×1 at 0.8497 0.3253 0.8953
Volume 286.8 Å³ per formula unit, formation energy -47.00 eV per formula unit

Li4Ni3Fe2Te3O16
Space group P1 (No. 1), 28 atoms in the conventional cell
Cell: a = 6.011 Å, b = 6.033 Å, c = 9.602 Å, α = 89.22 °, β = 90.00 °, γ = 61.37 °
Li ×1 at 0.6659 0.6627 0.8754
Li ×1 at 0.9779 0.9947 0.9876
Li ×1 at 0.0077 0.9845 0.5072
Li ×1 at 0.2956 0.3404 0.4034
Fe ×1 at 0.6879 0.6908 0.5156
Fe ×1 at 0.3697 0.3349 0.9752
Ni ×1 at 0.8161 0.8426 0.2162
Ni ×1 at 0.1793 0.6639 0.7172
Ni ×1 at 0.6698 0.1760 0.7134
Te ×1 at 0.3213 0.8364 0.2096
Te ×1 at 0.8149 0.3552 0.2216
Te ×1 at 0.1793 0.1726 0.7160
O ×1 at 0.3313 0.8657 0.6017
O ×1 at 0.4922 0.5161 0.3242
O ×1 at 0.6433 0.6711 0.1050
O ×1 at 0.0331 0.9464 0.3240
O ×1 at 0.0180 0.0075 0.8072
O ×1 at 0.8690 0.3252 0.5996
O ×1 at 0.4819 0.9652 0.3306
O ×1 at 0.9259 0.5450 0.3526
O ×1 at 0.2043 0.1105 0.0836
O ×1 at 0.8392 0.8449 0.6031
O ×1 at 0.0463 0.4565 0.8408
O ×1 at 0.4758 0.0347 0.8342
O ×1 at 0.3278 0.3328 0.6056
O ×1 at 0.1682 0.6789 0.1002
O ×1 at 0.4900 0.4795 0.8421
O ×1 at 0.6681 0.1658 0.0951
Volume 305.6 Å³ per formula unit, formation energy -41.90 eV per formula unit

Li4Ni3Fe3Te2O16
Space group P1 (No. 1), 28 atoms in the conventional cell
Cell: a = 5.844 Å, b = 5.849 Å, c = 9.531 Å, α = 90.03 °, β = 90.42 °, γ = 119.90 °
Li ×1 at 0.6596 0.3311 0.9073
Li ×1 at 0.9930 0.9833 0.9842
Li ×1 at 0.9994 0.9953 0.4858
Li ×1 at 0.3332 0.6700 0.4116
Fe ×1 at 0.8312 0.1746 0.2114
Fe ×1 at 0.3421 0.1747 0.2132
Fe ×1 at 0.1731 0.3386 0.7138
Ni ×1 at 0.8272 0.6568 0.2125
Ni ×1 at 0.6592 0.8287 0.7126
Ni ×1 at 0.1686 0.8240 0.7111
Te ×1 at 0.6746 0.3383 0.4862
Te ×1 at 0.3324 0.6717 0.9823
O ×1 at 0.8332 0.1740 0.5912
O ×1 at 0.5213 0.0405 0.3536
O ×1 at 0.6572 0.3210 0.1064
O ×1 at 0.0044 0.0085 0.2975
O ×1 at 0.0143 0.9948 0.7971
O ×1 at 0.3518 0.1779 0.5922
O ×1 at 0.9638 0.4788 0.3530
O ×1 at 0.5191 0.4814 0.3564
O ×1 at 0.1737 0.3512 0.0924
O ×1 at 0.8409 0.6637 0.5910
O ×1 at 0.4778 0.5183 0.8553
O ×1 at 0.0321 0.5122 0.8520
O ×1 at 0.3196 0.6644 0.6118
O ×1 at 0.6556 0.8344 0.0883
O ×1 at 0.4680 0.9600 0.8470
O ×1 at 0.1727 0.8301 0.0906
Volume 282.4 Å³ per formula unit, formation energy -45.49 eV per formula unit